Relaxed crystal structures (computed, machine-learned potential, ±5 kJ/mol per atom)

Ce13O24
Space group P1 (No. 1), 37 atoms in the conventional cell
Cell: a = 6.688 Å, b = 6.693 Å, c = 12.198 Å, α = 79.52 °, β = 89.92 °, γ = 80.27 °
Ce ×1 at 0.0245 0.9999 0.0014; neighbours 7 O at 2.22–2.38 Å
Ce ×1 at 0.4519 0.2437 0.0886; neighbours 7 O at 2.23–2.38 Å
Ce ×1 at 0.9171 0.4636 0.1560; neighbours 8 O at 2.33–2.65 Å
Ce ×1 at 0.3851 0.7068 0.2198; neighbours 7 O at 2.25–2.39 Å
Ce ×1 at 0.8412 0.9195 0.3056; neighbours 8 O at 2.34–2.61 Å
Ce ×1 at 0.3039 0.1256 0.3871; neighbours 7 O at 2.25–2.35 Å
Ce ×1 at 0.7982 0.3807 0.4623; neighbours 7 O at 2.24–2.36 Å
Ce ×1 at 0.2139 0.6269 0.5504; neighbours 7 O at 2.23–2.33 Å
Ce ×1 at 0.6923 0.8596 0.6132; neighbours 8 O at 2.28–2.68 Å
Ce ×1 at 0.1577 0.0758 0.6989; neighbours 8 O at 2.35–2.62 Å
Ce ×1 at 0.6087 0.3216 0.7517; neighbours 7 O at 2.23–2.35 Å
Ce ×1 at 0.0667 0.5364 0.8487; neighbours 8 O at 2.36–2.66 Å
Ce ×1 at 0.5363 0.7405 0.9181; neighbours 7 O at 2.21–2.38 Å
O ×1 at 0.1237 0.3124 0.0287; neighbours 4 Ce at 2.26–2.41 Å
O ×1 at 0.5625 0.5446 0.0935; neighbours 4 Ce at 2.26–2.43 Å
O ×1 at 0.0548 0.7767 0.1660; neighbours 4 Ce at 2.25–2.45 Å
O ×1 at 0.4863 0.9996 0.2489; neighbours 4 Ce at 2.26–2.42 Å
O ×1 at 0.3750 0.9402 0.0458; neighbours 4 Ce at 2.32–2.39 Å
O ×1 at 0.9732 0.2117 0.3289; neighbours 4 Ce at 2.27–2.43 Å
O ×1 at 0.7865 0.1459 0.1116; neighbours 4 Ce at 2.23–2.57 Å
O ×1 at 0.2951 0.3909 0.2375; neighbours 4 Ce at 2.27–2.65 Å
O ×1 at 0.8777 0.6996 0.4871; neighbours 4 Ce at 2.28–2.41 Å
O ×1 at 0.7019 0.5959 0.3008; neighbours 4 Ce at 2.24–2.51 Å
O ×1 at 0.2203 0.8045 0.3732; neighbours 4 Ce at 2.27–2.61 Å
O ×1 at 0.3494 0.9198 0.5655; neighbours 4 Ce at 2.32–2.35 Å
O ×1 at 0.6278 0.1160 0.4408; neighbours 4 Ce at 2.25–2.58 Å
O ×1 at 0.8194 0.1658 0.6278; neighbours 4 Ce at 2.25–2.38 Å
O ×1 at 0.1416 0.3266 0.5058; neighbours 4 Ce at 2.30–2.62 Å
O ×1 at 0.2616 0.3910 0.7127; neighbours 4 Ce at 2.28–2.36 Å
O ×1 at 0.5565 0.5239 0.5739; neighbours 4 Ce at 2.28–2.68 Å
O ×1 at 0.7129 0.6141 0.7730; neighbours 4 Ce at 2.24–2.48 Å
O ×1 at 0.0279 0.7770 0.6746; neighbours 4 Ce at 2.23–2.41 Å
O ×1 at 0.2084 0.8289 0.8708; neighbours 4 Ce at 2.22–2.41 Å
O ×1 at 0.5231 0.0097 0.7649; neighbours 4 Ce at 2.23–2.52 Å
O ×1 at 0.9295 0.2112 0.8414; neighbours 4 Ce at 2.22–2.52 Å
O ×1 at 0.4574 0.4168 0.9076; neighbours 4 Ce at 2.29–2.66 Å
O ×1 at 0.8528 0.7382 0.9715; neighbours 4 Ce at 2.21–2.62 Å
Volume 529.0 Å³ per formula unit, formation energy -13564 kJ/mol

HfZrNb2
Space group Cmm2 (No. 35), 8 atoms in the conventional cell
Cell: a = 3.327 Å, b = 5.041 Å, c = 9.570 Å
Hf ×2 at 0.5000 0.0000 0.9836; neighbours 4 Nb at 2.90–3.46 Å, 6 Hf at 3.02–3.33 Å, 4 Zr at 3.17–3.69 Å
Zr ×2 at 0.0000 0.0000 0.2654; neighbours 4 Nb at 2.92–3.48 Å, 6 Zr at 3.02–3.33 Å, 4 Hf at 3.17–3.69 Å
Nb ×2 at 0.5000 0.0000 0.5157; neighbours 10 Nb at 2.68–3.33 Å, 4 Zr at 2.92–3.48 Å
Nb ×2 at 0.0000 0.0000 0.7353; neighbours 10 Nb at 2.68–3.33 Å, 4 Hf at 2.90–3.46 Å
Volume 80.2 Å³ per formula unit, formation energy 41 kJ/mol

MoW3Te2Se2S4
Space group P3m1 (No. 156), 12 atoms in the conventional cell
Cell: a = 3.262 Å, c = 35.230 Å
Te ×1 at 0.0000 0.0000 0.3380; neighbours 3 Mo at 2.68 Å, 6 Te at 3.26 Å
Te ×1 at 0.0000 0.0000 0.2301; neighbours 3 Mo at 2.68 Å, 6 Te at 3.26 Å
Mo ×1 at 0.3333 0.6667 0.2840; neighbours 6 Te at 2.68 Å, 6 Mo at 3.26 Å
W ×1 at 0.0000 0.0000 0.0946; neighbours 6 S at 2.43 Å
W ×1 at 0.0000 0.0000 0.4728; neighbours 6 S at 2.43 Å
W ×1 at 0.3333 0.6667 0.6514; neighbours 6 Se at 2.52 Å
Se ×1 at 0.0000 0.0000 0.6990; neighbours 3 W at 2.52 Å
Se ×1 at 0.0000 0.0000 0.6038; neighbours 3 W at 2.52 Å
S ×1 at 0.3333 0.6667 0.0512; neighbours 3 W at 2.43 Å
S ×1 at 0.3333 0.6667 0.4293; neighbours 3 W at 2.43 Å
S ×1 at 0.3333 0.6667 0.1382; neighbours 3 W at 2.43 Å
S ×1 at 0.3333 0.6667 0.5163; neighbours 3 W at 2.43 Å
Volume 324.7 Å³ per formula unit, formation energy -714 kJ/mol

Yb2Fe4Si9
Space group Cm (No. 8), 30 atoms in the conventional cell
Cell: a = 7.013 Å, b = 3.711 Å, c = 16.884 Å, β = 97.16 °
Yb ×2 at 0.1355 0.5000 0.7661; neighbours 8 Si at 2.83–3.23 Å, 6 Fe at 3.11–3.62 Å, 6 Yb at 3.71–3.97 Å
Yb ×2 at 0.3991 0.0000 0.2334; neighbours 8 Si at 2.87–3.24 Å, 6 Fe at 3.12–3.48 Å, 6 Yb at 3.71–3.97 Å
Fe ×2 at 0.2959 0.5000 0.3794; neighbours 7 Si at 2.22–2.40 Å, 3 Yb at 3.24–3.48 Å
Fe ×2 at 0.2326 0.0000 0.6101; neighbours 8 Si at 2.20–2.56 Å, 3 Yb at 3.36–3.62 Å
Fe ×2 at 0.3222 0.0000 0.9019; neighbours 7 Si at 2.29–2.46 Å, 3 Yb at 3.11–3.37 Å
Fe ×2 at 0.2125 0.5000 0.0965; neighbours 7 Si at 2.29–2.46 Å, 3 Yb at 3.12–3.38 Å
Si ×2 at 0.1067 0.0000 0.3421; neighbours 3 Fe at 2.32–2.34 Å, 2 Si at 2.50 Å, 3 Yb at 2.87–2.92 Å
Si ×2 at 0.4271 0.5000 0.6624; neighbours 3 Fe at 2.40 Å, 3 Si at 2.48–2.63 Å, 3 Yb at 2.83–2.85 Å
Si ×2 at 0.4915 0.5000 0.8732; neighbours 3 Fe at 2.29–2.31 Å, 2 Si at 2.55 Å, 3 Yb at 2.86–2.89 Å
Si ×2 at 0.0432 0.0000 0.1257; neighbours 3 Fe at 2.29–2.31 Å, 2 Si at 2.56 Å, 3 Yb at 2.87–2.90 Å
Si ×2 at 0.0293 0.5000 0.5802; neighbours 3 Fe at 2.20–2.36 Å, 3 Si at 2.27–2.48 Å, 1 Yb at 3.13 Å
Si ×2 at 0.4796 0.0000 0.4198; neighbours 3 Fe at 2.31–2.40 Å, 3 Si at 2.48–2.50 Å, 1 Yb at 3.13 Å
Si ×2 at 0.3718 0.0000 0.0402; neighbours 4 Fe at 2.32–2.46 Å, 5 Si at 2.56–2.64 Å, 1 Yb at 3.24 Å
Si ×2 at 0.1631 0.5000 0.9583; neighbours 4 Fe at 2.32–2.46 Å, 5 Si at 2.55–2.64 Å, 1 Yb at 3.23 Å
Si ×2 at 0.2866 0.5000 0.5105; neighbours 3 Fe at 2.22–2.56 Å, 3 Si at 2.27–2.63 Å
Volume 218.0 Å³ per formula unit, formation energy -375 kJ/mol

Be3B3P6N3O25
Space group P1 (No. 1), 160 atoms in the conventional cell
Cell: a = 12.120 Å, b = 12.286 Å, c = 12.416 Å, α = 90.06 °, β = 90.14 °, γ = 90.02 °
Be: neighbours 3 to 4 O at 1.48–1.75 Å
B: neighbours 4 O at 1.41–1.54 Å
P: neighbours 4 O at 1.48–1.72 Å
N: neighbours 0 to 1 O at 1.07 Å
O: neighbours 0 to 2 P at 1.48–1.72 Å, 0 to 1 Be at 1.48–1.75 Å, 0 to 1 N at 1.07 Å, 0 to 1 B at 1.41–1.54 Å
Volume 462.2 Å³ per formula unit, formation energy -7506 kJ/mol

ErFeCu
Space group Imma (No. 74), 12 atoms in the conventional cell
Cell: a = 5.033 Å, b = 5.194 Å, c = 7.440 Å
Er ×4 at 0.0000 0.7500 0.3798; neighbours 6 Cu at 2.97–3.11 Å, 6 Fe at 3.03–3.04 Å, 4 Er at 3.15–3.17 Å
Fe ×4 at 0.7500 0.7500 0.7500; neighbours 2 Fe at 2.52 Å, 4 Cu at 2.59 Å, 6 Er at 3.03–3.04 Å
Cu ×4 at 0.5000 0.5000 0.5000; neighbours 4 Fe at 2.59 Å, 2 Cu at 2.60 Å, 6 Er at 2.97–3.11 Å
Volume 48.6 Å³ per formula unit, formation energy -22 kJ/mol


Relaxed crystal structure (±3 kJ/mol per atom)

Li2MnFe2O6
Space group P-1 (No. 2), 33 atoms in the conventional cell
Cell: a = 6.540 Å, b = 6.590 Å, c = 8.236 Å, α = 71.35 °, β = 70.92 °, γ = 83.51 °
Li ×2 at 0.5006 0.8247 0.6701; neighbours 6 O at 2.07–2.31 Å
Li ×2 at 0.1709 0.8218 0.0027; neighbours 6 O at 2.05–2.32 Å
Li ×2 at 0.1676 0.5022 0.3292; neighbours 6 O at 2.09–2.23 Å
Mn ×1 at 0.5000 0.5000 0.5000; neighbours 6 O at 1.90–1.94 Å
Mn ×2 at 0.1681 0.4992 0.8338; neighbours 6 O at 1.87–1.95 Å
Fe ×2 at 0.8327 0.8437 0.8324; neighbours 6 O at 1.95–2.12 Å
Fe ×2 at 0.5050 0.8338 0.1654; neighbours 6 O at 1.96–2.06 Å
Fe ×2 at 0.1641 0.8397 0.4984; neighbours 6 O at 1.98–2.06 Å
O ×2 at 0.8265 0.8064 0.0795; neighbours 1 Mn at 1.91 Å, 2 Fe at 1.96–1.99 Å, 2 Li at 2.14–2.32 Å
O ×2 at 0.4846 0.8052 0.4238; neighbours 1 Mn at 1.91 Å, 2 Fe at 1.99–2.04 Å, 2 Li at 2.11–2.31 Å
O ×2 at 0.1614 0.7989 0.7567; neighbours 1 Mn at 1.87 Å, 2 Fe at 2.05 Å, 2 Li at 2.10 Å
O ×2 at 0.8134 0.4889 0.4077; neighbours 2 Mn at 1.93 Å, 1 Fe at 2.06 Å, 2 Li at 2.20–2.23 Å
O ×2 at 0.4819 0.4948 0.7362; neighbours 2 Mn at 1.90–1.94 Å, 1 Fe at 2.06 Å, 2 Li at 2.07–2.18 Å
O ×2 at 0.8155 0.1639 0.7495; neighbours 3 Fe at 1.98–2.01 Å, 2 Li at 2.09 Å
O ×2 at 0.1380 0.4953 0.0781; neighbours 2 Mn at 1.89–1.95 Å, 2 Li at 2.05–2.15 Å, 1 Fe at 2.12 Å
O ×2 at 0.4922 0.1480 0.0857; neighbours 3 Fe at 1.96–2.03 Å, 2 Li at 2.09 Å
O ×2 at 0.1566 0.1591 0.4062; neighbours 3 Fe at 1.95–2.00 Å, 2 Li at 2.13–2.15 Å
Volume 105.9 Å³ per formula unit, formation energy -2019 kJ/mol